Relaxed crystal structure (computed, ±3 kJ/mol per atom)

SmB7ClO18
Space group P-1 (No. 2), 108 atoms in the conventional cell
Cell: a = 8.064 Å, b = 9.808 Å, c = 16.499 Å, α = 89.97 °, β = 89.99 °, γ = 89.90 °
Sm ×2 at 0.2710 0.2934 0.7161; neighbours 9 O at 2.26–2.71 Å, 1 Cl at 3.54 Å
Sm ×2 at 0.7709 0.7933 0.7835; neighbours 9 O at 2.26–2.70 Å, 1 Cl at 3.54 Å
B ×2 at 0.1704 0.6691 0.6937; neighbours 4 O at 1.41–1.52 Å
B ×2 at 0.6703 0.1690 0.8061; neighbours 4 O at 1.41–1.52 Å
B ×2 at 0.8911 0.2911 0.7149; neighbours 4 O at 1.43–1.47 Å
B ×2 at 0.3911 0.7912 0.7850; neighbours 4 O at 1.43–1.47 Å
B ×2 at 0.1681 0.9280 0.7034; neighbours 4 O at 1.40–1.51 Å
B ×2 at 0.6681 0.4279 0.7966; neighbours 4 O at 1.40–1.51 Å
B ×2 at 0.4375 0.0312 0.7504; neighbours 3 O at 1.36 Å
B ×2 at 0.9374 0.5312 0.7493; neighbours 3 O at 1.36 Å
B ×2 at 0.4374 0.5603 0.7378; neighbours 3 O at 1.35 Å
B ×2 at 0.9375 0.0604 0.7622; neighbours 3 O at 1.35 Å
B ×2 at 0.9419 0.2454 0.5720; neighbours 3 O at 1.33–1.40 Å
B ×2 at 0.4420 0.7460 0.9280; neighbours 3 O at 1.33–1.40 Å
B ×2 at 0.1181 0.8109 0.5765; neighbours 3 O at 1.36 Å
B ×2 at 0.6180 0.3104 0.9234; neighbours 3 O at 1.36 Å
Cl ×2 at 0.1341 0.3663 0.9154; neighbours 4 O at 1.41–1.51 Å, 1 Sm at 3.54 Å
Cl ×2 at 0.6336 0.8659 0.5842; neighbours 4 O at 1.41–1.51 Å, 1 Sm at 3.54 Å
O ×2 at 0.2800 0.0429 0.7206; neighbours 2 B at 1.37–1.47 Å, 1 Sm at 2.46 Å
O ×2 at 0.7800 0.5428 0.7792; neighbours 2 B at 1.37–1.47 Å, 1 Sm at 2.46 Å
O ×2 at 0.2801 0.5510 0.7079; neighbours 2 B at 1.36–1.47 Å, 1 Sm at 2.53 Å
O ×2 at 0.7801 0.0510 0.7919; neighbours 2 B at 1.36–1.47 Å, 1 Sm at 2.53 Å
O ×2 at 0.9993 0.4101 0.7237; neighbours 2 B at 1.36–1.47 Å, 1 Sm at 2.47 Å
O ×2 at 0.4995 0.9100 0.7759; neighbours 2 B at 1.36–1.47 Å, 1 Sm at 2.47 Å
O ×2 at 0.0035 0.1798 0.7369; neighbours 2 B at 1.35–1.46 Å, 1 Sm at 2.45 Å
O ×2 at 0.5033 0.6797 0.7632; neighbours 2 B at 1.35–1.46 Å, 1 Sm at 2.45 Å
O ×2 at 0.1368 0.6852 0.6104; neighbours 2 B at 1.36–1.41 Å
O ×2 at 0.6363 0.1849 0.8893; neighbours 2 B at 1.36–1.41 Å
O ×2 at 0.5191 0.4395 0.7433; neighbours 2 B at 1.36–1.49 Å, 1 Sm at 2.50 Å
O ×2 at 0.0192 0.9395 0.7568; neighbours 2 B at 1.36–1.49 Å, 1 Sm at 2.50 Å
O ×2 at 0.2518 0.7968 0.7275; neighbours 3 B at 1.47–1.52 Å
O ×2 at 0.7518 0.2968 0.7724; neighbours 3 B at 1.47–1.52 Å
O ×2 at 0.5161 0.1528 0.7581; neighbours 2 B at 1.36–1.48 Å, 1 Sm at 2.50 Å
O ×2 at 0.0159 0.6528 0.7415; neighbours 2 B at 1.36–1.48 Å, 1 Sm at 2.50 Å
O ×2 at 0.1031 0.2918 0.5882; neighbours 1 B at 1.40 Å, 1 Sm at 2.51 Å
O ×2 at 0.6033 0.7920 0.9117; neighbours 1 B at 1.40 Å, 1 Sm at 2.51 Å
O ×2 at 0.8349 0.2747 0.6331; neighbours 2 B at 1.36–1.43 Å
O ×2 at 0.3350 0.7754 0.8669; neighbours 2 B at 1.36–1.43 Å
O ×2 at 0.5515 0.4076 0.5601; neighbours 1 O at 1.20 Å
O ×2 at 0.0465 0.9047 0.9407; neighbours 1 O at 1.20 Å
O ×2 at 0.2549 0.3160 0.8522; neighbours 1 Cl at 1.51 Å, 1 Sm at 2.26 Å
O ×2 at 0.7547 0.8160 0.6474; neighbours 1 Cl at 1.51 Å, 1 Sm at 2.26 Å
O ×2 at 0.4758 0.3121 0.5867; neighbours 1 O at 1.20 Å, 1 Sm at 2.71 Å
O ×2 at 0.9773 0.8075 0.9121; neighbours 1 O at 1.20 Å, 1 Sm at 2.70 Å
O ×2 at 0.2207 0.3674 0.9899; neighbours 1 Cl at 1.41 Å
O ×2 at 0.7202 0.8670 0.5096; neighbours 1 Cl at 1.41 Å
O ×2 at 0.0837 0.4998 0.8914; neighbours 1 Cl at 1.43 Å
O ×2 at 0.5828 0.9993 0.6080; neighbours 1 Cl at 1.43 Å
O ×2 at 0.9983 0.2735 0.9155; neighbours 1 Cl at 1.42 Å
O ×2 at 0.4982 0.7727 0.5843; neighbours 1 Cl at 1.43 Å
O ×2 at 0.1241 0.9269 0.6211; neighbours 2 B at 1.36–1.40 Å
O ×2 at 0.6243 0.4267 0.8789; neighbours 2 B at 1.36–1.40 Å
O ×2 at 0.9033 0.1769 0.5052; neighbours 2 B at 1.33–1.36 Å
O ×2 at 0.4033 0.6777 0.9948; neighbours 2 B at 1.33–1.36 Å
Volume 326.2 Å³ per formula unit, formation energy -5358 kJ/mol